# Crystal structures (calculated, ±0.03 eV/atom)

CaMn2O5
Space group Pmc2_1 (No. 26), 16 atoms in the conventional cell
Cell: a = 3.662 Å, b = 5.330 Å, c = 10.139 Å
Ca ×2 at 0.5000 0.0009 0.1257
Mn ×2 at 0.0000 0.5336 0.6381
Mn ×2 at 0.0000 0.9584 0.3649
O ×2 at 0.0000 0.8145 0.5264
O ×2 at 0.0000 0.2759 0.2774
O ×2 at 0.0000 0.7874 0.2140
O ×2 at 0.5000 0.5150 0.1029
O ×2 at 0.5000 0.9972 0.8795
Volume 99.0 Å³ per formula unit, formation energy -1.975 eV/atom

---

CaMn2O4
Space group C2/m (No. 12), 28 atoms in the conventional cell
Cell: a = 13.191 Å, b = 2.867 Å, c = 10.308 Å, β = 124.65 °
Ca ×4 at 0.1236 0.5000 0.1676
Mn ×4 at 0.3724 0.0000 0.1304
Mn ×4 at 0.3592 0.5000 0.5125
O ×4 at 0.7138 0.5000 0.8546
O ×4 at 0.5394 0.0000 0.3639
O ×4 at 0.4462 0.5000 0.0746
O ×4 at 0.2465 0.0000 0.3780
Volume 80.2 Å³ per formula unit, formation energy -2.366 eV/atom

---

Ca3Mn2O7
Space group P2_1 (No. 4), 24 atoms in the conventional cell
Cell: a = 5.031 Å, b = 10.213 Å, c = 6.554 Å, β = 112.48 °
Ca ×2 at 0.8319 0.8703 0.6928
Ca ×2 at 0.6526 0.5940 0.3297
Ca ×2 at 0.3231 0.6313 0.6907
Mn ×2 at 0.5283 0.8629 0.0387
Mn ×2 at 0.0160 0.6379 0.0133
O ×2 at 0.2793 0.5163 0.9999
O ×2 at 0.8166 0.2925 0.9604
O ×2 at 0.3219 0.2042 0.9738
O ×2 at 0.6428 0.8963 0.3230
O ×2 at 0.8351 0.6444 0.6994
O ×2 at 0.8703 0.0940 0.6869
O ×2 at 0.6592 0.3684 0.2758
Volume 155.6 Å³ per formula unit, formation energy -2.448 eV/atom